# Relaxed crystal structures (calculated, ±1.5 kcal/mol per atom)

BaIn2O4
Space group P2_1/c (No. 14), 56 atoms in the conventional cell
Cell: a = 10.342 Å, b = 5.806 Å, c = 14.380 Å, β = 110.06 °
Ba ×4 at 0.5797 0.7576 0.9379; neighbours 12 O at 2.63–3.57 Å
Ba ×4 at 0.2534 0.7428 0.1911; neighbours 10 O at 2.58–3.48 Å
In ×4 at 0.8783 0.7458 0.6930; neighbours 6 O at 2.11–2.33 Å
In ×4 at 0.0557 0.2463 0.0532; neighbours 6 O at 2.05–2.66 Å
In ×4 at 0.7728 0.2502 0.0702; neighbours 6 O at 2.07–2.34 Å
In ×4 at 0.4183 0.2423 0.3139; neighbours 6 O at 2.06–2.30 Å
O ×4 at 0.5918 0.3054 0.9463; neighbours 2 In at 2.12–2.14 Å, 4 Ba at 2.63–3.18 Å
O ×4 at 0.4911 0.0150 0.2330; neighbours 2 In at 2.06 Å, 4 Ba at 2.66–3.19 Å
O ×4 at 0.9197 0.9472 0.5656; neighbours 4 In at 2.16–2.34 Å, 2 Ba at 3.48–3.57 Å
O ×4 at 0.7155 0.0064 0.6541; neighbours 3 In at 2.07–2.19 Å, 3 Ba at 2.59–3.32 Å
O ×4 at 0.2169 0.2044 0.6829; neighbours 3 In at 2.05–2.33 Å, 3 Ba at 2.62–3.23 Å
O ×4 at 0.6875 0.9591 0.1152; neighbours 3 In at 2.11–2.25 Å, 3 Ba at 2.68–3.11 Å
O ×4 at 0.8670 0.0758 0.9806; neighbours 3 In at 2.12–2.15 Å, 2 Ba at 2.58–3.37 Å
O ×4 at 0.9605 0.4042 0.6922; neighbours 4 In at 2.11–2.66 Å, 1 Ba at 3.31 Å
Volume 101.4 Å³ per formula unit, formation energy -361 kcal/mol

---

NaCaP3O6
Space group P2_13 (No. 198), 44 atoms in the conventional cell
Cell: a = 9.646 Å
Na ×4 at 0.8535 0.3535 0.1465; neighbours 6 O at 2.38–2.42 Å
Ca ×4 at 0.3483 0.8483 0.6517; neighbours 6 O at 2.33 Å
P ×12 at 0.9946 0.7463 0.6773; neighbours 2 O at 1.51 Å
O ×12 at 0.8805 0.6933 0.5850; neighbours 1 P at 1.51 Å, 1 Ca at 2.34 Å, 1 Na at 2.38 Å
O ×12 at 0.1172 0.8017 0.5977; neighbours 1 P at 1.51 Å, 1 Ca at 2.33 Å, 1 Na at 2.42 Å
Volume 224.3 Å³ per formula unit, formation energy -570 kcal/mol

---

TlGeS2
Space group Pnma (No. 62), 32 atoms in the conventional cell
Cell: a = 8.834 Å, b = 6.592 Å, c = 13.839 Å
Tl ×4 at 0.3536 0.2500 0.8196; neighbours 8 S at 3.16–3.57 Å
Tl ×4 at 0.0191 0.2500 0.1397; neighbours 8 S at 3.04–3.62 Å
Ge ×4 at 0.5860 0.7500 0.9591; neighbours 3 S at 2.33–2.37 Å
Ge ×4 at 0.2410 0.7500 0.0680; neighbours 4 S at 2.16–2.25 Å
S ×8 at 0.1540 0.5035 0.6540; neighbours 2 Ge at 2.25–2.33 Å, 4 Tl at 3.16–3.62 Å
S ×4 at 0.5029 0.2500 0.5800; neighbours 1 Ge at 2.16 Å, 5 Tl at 3.04–3.57 Å
S ×4 at 0.3258 0.7500 0.9169; neighbours 2 Ge at 2.22–2.37 Å, 3 Tl at 3.15–3.57 Å
Volume 100.7 Å³ per formula unit, formation energy -39 kcal/mol

---

U3H2OF12
Space group Cm (No. 8), 72 atoms in the conventional cell
Cell: a = 12.120 Å, b = 11.794 Å, c = 8.491 Å, β = 128.74 °
U ×4 at 0.4845 0.6875 0.9282; neighbours 8 F at 2.24–2.31 Å
U ×4 at 0.3507 0.6714 0.3206; neighbours 9 F at 2.25–2.48 Å
U ×2 at 0.5896 0.0000 0.4441; neighbours 7 F at 2.24–2.31 Å, 1 O at 2.44 Å
U ×2 at 0.2194 0.0000 0.7670; neighbours 8 F at 2.25–2.83 Å, 1 O at 2.47 Å
H ×4 at 0.5962 0.0657 0.8006; neighbours 1 O at 0.97 Å
H ×4 at 0.2446 0.0661 0.4378; neighbours 1 O at 0.97 Å
O ×2 at 0.5729 0.0000 0.7159; neighbours 2 H at 0.97 Å, 1 U at 2.44 Å
O ×2 at 0.2631 0.0000 0.5191; neighbours 2 H at 0.97 Å, 1 U at 2.47 Å
F ×4 at 0.4661 0.8449 0.3972; neighbours 2 U at 2.24–2.33 Å
F ×4 at 0.4130 0.6945 0.1160; neighbours 2 U at 2.24–2.30 Å
F ×4 at 0.4138 0.7319 0.6182; neighbours 2 U at 2.25 Å
F ×4 at 0.3653 0.8533 0.8438; neighbours 2 U at 2.26 Å
F ×4 at 0.7660 0.1156 0.7000; neighbours 2 U at 2.25–2.31 Å
F ×4 at 0.1963 0.8228 0.2461; neighbours 2 U at 2.28–2.37 Å
F ×4 at 0.6664 0.1119 0.3138; neighbours 2 U at 2.26–2.31 Å
F ×4 at 0.6401 0.1723 0.9898; neighbours 2 U at 2.31–2.33 Å
F ×4 at 0.1426 0.1139 0.8923; neighbours 2 U at 2.25–2.29 Å
F ×4 at 0.5837 0.6324 0.5201; neighbours 2 U at 2.25–2.29 Å
F ×2 at 0.0034 0.0000 0.0047; neighbours 2 U at 2.28 Å
F ×2 at 0.9211 0.0000 0.5335; neighbours 3 U at 2.48–2.83 Å
F ×2 at 0.8225 0.0000 0.1745; neighbours 2 U at 2.28 Å
F ×2 at 0.4001 0.0000 0.1113; neighbours 2 U at 2.27–2.31 Å
Volume 236.7 Å³ per formula unit, formation energy -1461 kcal/mol

---

# Relaxed crystal structures (±0.07 eV per atom)

### LiMg2
Space group C2/c (No. 15), 12 atoms in the conventional cell
Cell: a = 9.400 Å, b = 5.453 Å, c = 5.946 Å, β = 121.90 °
Li ×4; neighbours 10 Mg at 3.10–3.15 Å, 2 Li at 3.11 Å
Mg ×8; neighbours 7 Mg at 3.10–3.16 Å, 5 Li at 3.10–3.15 Å
Volume 64.7 Å³ per formula unit, formation energy -0.09 eV per formula unit

### Li5V5O12
Space group P1 (No. 1), 44 atoms in the conventional cell
Cell: a = 4.946 Å, b = 8.984 Å, c = 9.274 Å, α = 83.97 °, β = 86.15 °, γ = 85.38 °
Li ×1; neighbours 5 O at 1.92–2.31 Å
Li ×1; neighbours 6 O at 1.96–2.30 Å
Li ×1; neighbours 6 O at 1.95–2.15 Å
Li ×1; neighbours 5 O at 1.91–2.16 Å
Li ×1; neighbours 6 O at 1.93–2.38 Å
Li ×1; neighbours 5 O at 1.94–2.11 Å
Li ×1; neighbours 6 O at 1.94–2.36 Å
Li ×1; neighbours 6 O at 2.00–2.35 Å
Li ×1; neighbours 5 O at 1.94–2.09 Å
Li ×1; neighbours 6 O at 1.95–2.26 Å
V ×1; neighbours 6 O at 1.76–2.12 Å, 1 V at 2.80 Å
V ×1; neighbours 6 O at 1.84–2.06 Å
V ×1; neighbours 6 O at 1.73–2.07 Å
V ×1; neighbours 6 O at 1.72–2.28 Å, 2 V at 2.84–2.87 Å
V ×1; neighbours 6 O at 1.75–2.11 Å
V ×1; neighbours 6 O at 1.72–2.19 Å
V ×1; neighbours 6 O at 1.93–2.05 Å, 1 V at 2.85 Å
V ×1; neighbours 6 O at 1.79–2.06 Å
V ×1; neighbours 6 O at 1.78–2.32 Å, 2 V at 2.85–2.87 Å
V ×1; neighbours 6 O at 1.91–2.06 Å, 2 V at 2.80–2.84 Å
O ×1; neighbours 2 V at 1.91–1.96 Å, 4 Li at 1.99–2.23 Å
O ×1; neighbours 2 V at 1.90 Å, 3 Li at 1.96–2.06 Å
O ×1; neighbours 2 V at 1.93–1.96 Å, 3 Li at 1.94–2.00 Å
O ×1; neighbours 2 V at 1.75–2.12 Å, 4 Li at 2.09–2.26 Å
O ×1; neighbours 2 V at 1.76–2.06 Å, 3 Li at 1.93–2.16 Å
O ×1; neighbours 2 V at 1.90–1.94 Å, 3 Li at 1.91–2.01 Å
O ×1; neighbours 3 V at 1.84–2.19 Å, 1 Li at 2.06 Å
O ×1; neighbours 3 V at 1.92–2.03 Å, 2 Li at 1.99–2.38 Å
O ×1; neighbours 3 V at 1.93–1.97 Å, 1 Li at 1.98 Å
O ×1; neighbours 2 V at 1.79–2.11 Å, 3 Li at 1.94–2.08 Å
O ×1; neighbours 3 V at 1.90–2.04 Å, 2 Li at 2.05–2.31 Å
O ×1; neighbours 2 V at 1.87–1.98 Å, 3 Li at 1.94–2.08 Å
O ×1; neighbours 3 V at 1.85–2.02 Å, 1 Li at 2.30 Å
O ×1; neighbours 3 V at 1.96–2.07 Å, 2 Li at 2.00–2.10 Å
O ×1; neighbours 2 V at 1.72–2.01 Å, 3 Li at 2.04–2.22 Å
O ×1; neighbours 2 V at 1.89–1.98 Å, 3 Li at 1.94–2.05 Å
O ×1; neighbours 2 V at 1.72–2.03 Å, 3 Li at 2.05–2.35 Å
O ×1; neighbours 2 V at 1.92–1.95 Å, 4 Li at 2.01–2.11 Å
O ×1; neighbours 3 V at 1.93–1.97 Å, 1 Li at 1.99 Å
O ×1; neighbours 3 V at 1.97–2.05 Å, 2 Li at 1.98 Å
O ×1; neighbours 3 V at 1.73–2.32 Å, 1 Li at 2.23 Å
O ×1; neighbours 3 V at 1.91–2.06 Å, 2 Li at 1.92–2.36 Å
O ×1; neighbours 3 V at 1.93–1.97 Å, 1 Li at 2.02 Å
O ×1; neighbours 3 V at 1.78–2.28 Å, 1 Li at 2.00 Å
Volume 203.9 Å³ per formula unit, formation energy -54.32 eV per formula unit

### AcAg2Cd
Space group Fm-3m (No. 225), 16 atoms in the conventional cell
Cell: a = 7.310 Å
Ac ×4; neighbours 8 Ag at 3.17 Å, 6 Cd at 3.66 Å, 12 Ac at 5.17 Å
Cd ×4; neighbours 8 Ag at 3.17 Å, 6 Ac at 3.66 Å
Ag ×8; neighbours 4 Cd at 3.17 Å, 4 Ac at 3.17 Å
Volume 97.7 Å³ per formula unit, formation energy -0.79 eV per formula unit
Same arrangement of atoms: LiPrHg2, NaAcAu2

### PuReB4
Space group Pbam (No. 55), 24 atoms in the conventional cell
Cell: a = 5.959 Å, b = 11.533 Å, c = 3.586 Å
Pu ×4; neighbours 14 B at 2.65–2.78 Å, 4 Re at 3.00–3.11 Å, 5 Pu at 3.59–3.78 Å
Re ×4; neighbours 10 B at 2.30–2.39 Å, 3 Re at 2.62–3.59 Å, 4 Pu at 3.00–3.11 Å
B ×4; neighbours 3 B at 1.79–1.87 Å, 2 Re at 2.30 Å, 4 Pu at 2.73–2.77 Å
B ×4; neighbours 3 B at 1.75–1.84 Å, 2 Re at 2.35 Å, 4 Pu at 2.74 Å
B ×4; neighbours 3 B at 1.74–1.75 Å, 4 Re at 2.38 Å, 2 Pu at 2.65 Å
B ×4; neighbours 3 B at 1.75–1.87 Å, 2 Re at 2.35 Å, 4 Pu at 2.71–2.78 Å
Volume 61.6 Å³ per formula unit, formation energy -3.46 eV per formula unit

### Cu3In2Se6O18
Space group P2_1/c (No. 14), 58 atoms in the conventional cell
Cell: a = 5.492 Å, b = 19.127 Å, c = 9.228 Å, β = 123.59 °
In ×4; neighbours 6 O at 2.11–2.24 Å
Cu ×2; neighbours 4 O at 1.96 Å
Cu ×4; neighbours 5 O at 1.92–2.25 Å
Se ×4; neighbours 3 O at 1.69 Å
Se ×4; neighbours 3 O at 1.68–1.74 Å
Se ×4; neighbours 3 O at 1.68–1.72 Å
O ×4; neighbours 1 Se at 1.69 Å, 1 In at 2.12 Å
O ×4; neighbours 1 Se at 1.69 Å, 1 In at 2.13 Å
O ×4; neighbours 1 Se at 1.70 Å, 1 In at 2.11 Å
O ×4; neighbours 1 Se at 1.74 Å, 1 Cu at 1.96 Å, 1 In at 2.24 Å
O ×4; neighbours 1 Se at 1.68 Å, 1 Cu at 1.92 Å
O ×4; neighbours 1 Se at 1.68 Å, 1 In at 2.14 Å
O ×4; neighbours 1 Se at 1.71 Å, 2 Cu at 1.96 Å
O ×4; neighbours 1 Se at 1.72 Å, 2 Cu at 1.97 Å
O ×4; neighbours 1 Se at 1.71 Å, 1 In at 2.15 Å, 1 Cu at 2.25 Å
Volume 403.7 Å³ per formula unit, formation energy -31.78 eV per formula unit

### Sc2TcIn
Space group Fm-3m (No. 225), 16 atoms in the conventional cell
Cell: a = 6.718 Å
Sc ×8; neighbours 4 In at 2.91 Å, 4 Tc at 2.91 Å, 6 Sc at 3.36 Å
In ×4; neighbours 8 Sc at 2.91 Å, 6 Tc at 3.36 Å
Tc ×4; neighbours 8 Sc at 2.91 Å, 6 In at 3.36 Å
Volume 75.8 Å³ per formula unit, formation energy -1.39 eV per formula unit
Same arrangement of atoms: VOs2Ga, TiAu2Al, Zr2MoTc, Ti2TcRh